Median bond lengths in relaxed crystals (calculated)

| bond | neighbours | average length, median (Å) | average length, middle 80% (Å) | crystals | example |
| --- | --- | --- | --- | --- | --- |
| Mn–Br | 4 | 2.49 | 2.48–2.50 | 4 | Rb3MnBr5 |
| Fe–Br | 4 | 2.34 | 2.34–2.45 | 16 | FeNBr4 |
| Co–Br | 4 | 2.40 | 2.40–2.41 | 5 | CoH12C2N2Br4 |
| Cu–Br | 4 | 2.48 | 2.39–2.52 | 25 | Cu2H12C4NBr3 |
| Zn–Br | 4 | 2.41 | 2.40–2.42 | 23 | KZnH6Br3 |